Crystal structure (computed, machine-learned potential, ±0.03 eV per atom)

Cu3N4Br4
Space group P1 (No. 1), 11 atoms in the conventional cell
Cell: a = 6.340 Å, b = 6.874 Å, c = 7.181 Å, α = 117.29 °, β = 91.39 °, γ = 116.31 °
Cu ×1 at 0.3595 0.2058 0.7553; neighbours 2 Br at 2.25 Å
Cu ×1 at 0.8489 0.2062 0.7556; neighbours 2 Br at 2.25 Å
Cu ×1 at 0.8399 0.6780 0.7077; neighbours 2 N at 1.82–1.84 Å
Br ×1 at 0.2505 0.5036 0.8705; neighbours 2 Cu at 2.25 Å
Br ×1 at 0.8242 0.6453 0.2385; neighbours 1 N at 1.87 Å
Br ×1 at 0.4515 0.8951 0.6231; neighbours 2 Cu at 2.25 Å
Br ×1 at 0.5729 0.1487 0.2460; neighbours 1 N at 1.84 Å
N ×1 at 0.1409 0.2928 0.2546; neighbours 1 N at 1.14 Å
N ×1 at 0.9250 0.8478 0.0089; neighbours 1 N at 1.22 Å, 1 Cu at 1.84 Å
N ×1 at 0.0366 0.0781 0.1303; neighbours 2 N at 1.14–1.22 Å
N ×1 at 0.7501 0.4985 0.4094; neighbours 1 Cu at 1.82 Å, 2 Br at 1.84–1.87 Å
Volume 238.9 Å³ per formula unit, formation energy 4.53 eV per formula unit